# Relaxed crystal structures (calculated, machine-learned potential, ±3 kJ/mol per atom)

Li2BiBO5
Space group P4/nmm (No. 129), 18 atoms in the conventional cell, origin choice 2
Cell: a = 6.158 Å, c = 4.652 Å
Li ×4 at 0.0000 0.0000 0.0000; neighbours 6 O at 2.11–2.25 Å
Bi ×2 at 0.2500 0.2500 0.5508; neighbours 6 O at 1.98–2.68 Å
B ×2 at 0.7500 0.2500 0.5000; neighbours 4 O at 1.47 Å
O ×8 at 0.7500 0.0653 0.2985; neighbours 1 B at 1.47 Å, 1 Bi at 2.06 Å, 2 Li at 2.11 Å
O ×2 at 0.2500 0.2500 0.1262; neighbours 2 Bi at 1.98–2.68 Å, 4 Li at 2.25 Å
Volume 88.2 Å³ per formula unit, formation energy −1621 kJ/mol

LiBiB2O5
Space group Pna2_1 (No. 33), 72 atoms in the conventional cell
Cell: a = 13.337 Å, b = 4.356 Å, c = 11.432 Å
Li ×4 at 0.0942 0.7098 0.9051; neighbours 5 O at 1.83–2.45 Å
Li ×4 at 0.1545 0.2834 0.7398; neighbours 5 O at 1.83–2.21 Å
Bi ×4 at 0.0313 0.8355 0.6383; neighbours 6 O at 2.14–2.87 Å
Bi ×4 at 0.2166 0.1982 0.0065; neighbours 5 O at 2.13–2.76 Å
B ×4 at 0.0187 0.8098 0.3729; neighbours 4 O at 1.45–1.52 Å
B ×4 at 0.1083 0.3029 0.4529; neighbours 4 O at 1.43–1.51 Å
B ×4 at 0.1390 0.7189 0.1954; neighbours 4 O at 1.44–1.52 Å
B ×4 at 0.2302 0.2176 0.2745; neighbours 4 O at 1.46–1.50 Å
O ×4 at 0.0331 0.1373 0.3898; neighbours 2 B at 1.43–1.45 Å, 1 Li at 1.83 Å
O ×4 at 0.0900 0.2711 0.8967; neighbours 1 B at 1.52 Å, 3 Li at 1.91–2.45 Å, 1 Bi at 2.13 Å
O ×4 at 0.0350 0.7427 0.2482; neighbours 2 B at 1.47–1.52 Å, 1 Bi at 2.40 Å
O ×4 at 0.0823 0.6379 0.4535; neighbours 2 B at 1.46–1.50 Å, 2 Bi at 2.38–2.76 Å
O ×4 at 0.1189 0.2134 0.5755; neighbours 1 B at 1.46 Å, 1 Li at 1.96 Å, 1 Bi at 2.14 Å
O ×4 at 0.1271 0.8228 0.0722; neighbours 1 B at 1.49 Å, 1 Li at 2.02 Å, 2 Bi at 2.16–2.69 Å
O ×4 at 0.1653 0.3889 0.1932; neighbours 2 B at 1.47 Å, 2 Bi at 2.39–2.87 Å
O ×4 at 0.2121 0.2895 0.3993; neighbours 2 B at 1.48–1.51 Å, 1 Bi at 2.36 Å
O ×4 at 0.1611 0.7776 0.7520; neighbours 1 B at 1.50 Å, 3 Li at 1.99–2.21 Å, 1 Bi at 2.18 Å
O ×4 at 0.2136 0.8879 0.2589; neighbours 2 B at 1.44–1.46 Å, 1 Li at 1.83 Å
Volume 83.0 Å³ per formula unit, formation energy −1941 kJ/mol

Li5Bi2B4O12
Space group Pc (No. 7), 46 atoms in the conventional cell
Cell: a = 8.928 Å, b = 6.292 Å, c = 10.261 Å, β = 117.66 °
Li ×2 at 0.3896 0.9779 0.5045; neighbours 4 O at 1.95–1.99 Å
Li ×2 at 0.5998 0.4717 0.9763; neighbours 4 O at 1.86–2.03 Å
Li ×2 at 0.1713 0.4746 0.4551; neighbours 4 O at 1.80–1.98 Å
Li ×2 at 0.8448 0.9662 0.0441; neighbours 4 O at 1.89–1.96 Å
Li ×2 at 0.6993 0.1662 0.1590; neighbours 4 O at 1.93–2.02 Å
Bi ×2 at 0.2064 0.2226 0.2005; neighbours 7 O at 2.14–2.87 Å
Bi ×2 at 0.8078 0.7078 0.2901; neighbours 8 O at 2.32–2.74 Å
B ×2 at 0.5382 0.0805 0.8185; neighbours 3 O at 1.38 Å
B ×2 at 0.4650 0.6034 0.6791; neighbours 3 O at 1.36–1.40 Å
B ×2 at 0.9502 0.5695 0.1197; neighbours 3 O at 1.35–1.39 Å
B ×2 at 0.0485 0.0674 0.3902; neighbours 3 O at 1.37 Å
O ×2 at 0.6109 0.5590 0.6724; neighbours 1 B at 1.36 Å, 2 Li at 1.93–1.98 Å, 1 Bi at 2.32 Å
O ×2 at 0.5736 0.0543 0.7019; neighbours 1 B at 1.38 Å, 2 Li at 1.96–1.99 Å, 1 Bi at 2.38 Å
O ×2 at 0.6586 0.1688 0.9485; neighbours 1 B at 1.38 Å, 3 Li at 1.96–2.03 Å, 1 Bi at 2.65 Å
O ×2 at 0.3318 0.7056 0.5613; neighbours 1 B at 1.40 Å, 2 Li at 1.95–1.98 Å, 1 Bi at 2.23 Å
O ×2 at 0.4321 0.5629 0.7948; neighbours 1 B at 1.37 Å, 1 Li at 1.86 Å, 1 Bi at 2.24 Å
O ×2 at 0.0177 0.4742 0.0378; neighbours 1 B at 1.38 Å, 1 Li at 1.95 Å, 2 Bi at 2.35–2.62 Å
O ×2 at 0.1967 0.1739 0.4213; neighbours 1 B at 1.38 Å, 2 Li at 1.96 Å, 1 Bi at 2.33 Å
O ×2 at 0.3860 0.0239 0.8130; neighbours 1 B at 1.38 Å, 1 Li at 1.95 Å, 1 Bi at 2.14 Å
O ×2 at 0.0312 0.5524 0.2682; neighbours 1 B at 1.35 Å, 1 Li at 1.80 Å, 2 Bi at 2.32–2.87 Å
O ×2 at 0.9224 0.0408 0.2495; neighbours 1 B at 1.37 Å, 2 Li at 1.93 Å, 1 Bi at 2.45 Å
O ×2 at 0.7952 0.6722 0.0571; neighbours 1 B at 1.39 Å, 2 Li at 1.92–1.99 Å, 1 Bi at 2.35 Å
O ×2 at 0.0263 0.9778 0.5029; neighbours 1 B at 1.38 Å, 1 Li at 1.89 Å, 2 Bi at 2.29–2.74 Å
Volume 255.3 Å³ per formula unit, formation energy −4835 kJ/mol

Li3BiB2O6
Space group P2_1/c (No. 14), 48 atoms in the conventional cell
Cell: a = 5.121 Å, b = 8.807 Å, c = 11.458 Å, β = 112.53 °
Li ×4 at 0.0931 0.0333 0.7894; neighbours 4 O at 1.81–1.98 Å
Li ×4 at 0.1796 0.3228 0.8533; neighbours 6 O at 2.02–2.47 Å
Li ×4 at 0.7371 0.9923 0.4217; neighbours 4 O at 1.89–2.05 Å
Bi ×4 at 0.7011 0.6112 0.4049; neighbours 6 O at 2.17–2.77 Å
B ×4 at 0.2148 0.6845 0.8875; neighbours 3 O at 1.36–1.40 Å
B ×4 at 0.6250 0.2882 0.3418; neighbours 3 O at 1.36–1.41 Å
O ×4 at 0.1042 0.6693 0.6356; neighbours 1 B at 1.36 Å, 2 Li at 1.96–2.02 Å, 2 Bi at 2.71–2.77 Å
O ×4 at 0.4930 0.3244 0.0789; neighbours 1 B at 1.40 Å, 2 Li at 1.89–2.47 Å, 1 Bi at 2.17 Å
O ×4 at 0.9252 0.0546 0.6074; neighbours 1 B at 1.36 Å, 4 Li at 1.93–2.20 Å
O ×4 at 0.5597 0.8843 0.1345; neighbours 1 B at 1.37 Å, 2 Li at 1.81–2.23 Å, 1 Bi at 2.35 Å
O ×4 at 0.4777 0.6419 0.2007; neighbours 1 B at 1.41 Å, 2 Li at 1.93–2.10 Å, 1 Bi at 2.19 Å
O ×4 at 0.9172 0.3255 0.6473; neighbours 1 B at 1.40 Å, 2 Li at 1.98–2.22 Å, 1 Bi at 2.32 Å
Volume 119.3 Å³ per formula unit, formation energy −2628 kJ/mol

Li3BiB2O6
Space group P-1 (No. 2), 24 atoms in the conventional cell
Cell: a = 5.112 Å, b = 6.270 Å, c = 7.993 Å, α = 81.67 °, β = 88.54 °, γ = 86.57 °
Li ×2 at 0.1556 0.7633 0.8994; neighbours 4 O at 1.93–2.00 Å
Li ×2 at 0.3124 0.5762 0.5785; neighbours 4 O at 1.89–2.03 Å
Li ×2 at 0.1360 0.5194 0.2137; neighbours 4 O at 1.98–2.11 Å
Bi ×2 at 0.3462 0.9713 0.2809; neighbours 7 O at 2.15–2.92 Å
B ×2 at 0.8316 0.8016 0.3838; neighbours 3 O at 1.36–1.39 Å
B ×2 at 0.3527 0.3408 0.9277; neighbours 3 O at 1.35–1.44 Å
O ×2 at 0.2078 0.0173 0.7382; neighbours 1 B at 1.39 Å, 1 Li at 1.93 Å, 2 Bi at 2.29–2.84 Å
O ×2 at 0.7745 0.7297 0.9230; neighbours 1 B at 1.37 Å, 2 Li at 1.97–2.06 Å, 1 Bi at 2.36 Å
O ×2 at 0.0768 0.7087 0.4101; neighbours 1 B at 1.36 Å, 2 Li at 1.89–2.11 Å, 1 Bi at 2.32 Å
O ×2 at 0.6129 0.7288 0.4745; neighbours 1 B at 1.38 Å, 2 Li at 1.96–2.03 Å, 2 Bi at 2.40–2.92 Å
O ×2 at 0.2453 0.4975 0.8117; neighbours 1 B at 1.35 Å, 3 Li at 1.89–1.98 Å
O ×2 at 0.3874 0.7490 0.0996; neighbours 1 B at 1.44 Å, 2 Li at 2.00–2.08 Å, 1 Bi at 2.15 Å
Volume 126.5 Å³ per formula unit, formation energy −2629 kJ/mol

Li2Bi2B2O7
Space group P2_1/c (No. 14), 52 atoms in the conventional cell
Cell: a = 9.772 Å, b = 6.911 Å, c = 10.768 Å, β = 116.30 °
Li ×4 at 0.6520 0.2840 0.1037; neighbours 4 O at 1.92–2.16 Å
Li ×4 at 0.5429 0.0058 0.3818; neighbours 3 O at 1.87–1.89 Å
Bi ×4 at 0.0089 0.4046 0.1847; neighbours 6 O at 2.10–2.86 Å
Bi ×4 at 0.7913 0.5317 0.4052; neighbours 7 O at 2.17–2.83 Å
B ×4 at 0.6714 0.7191 0.0834; neighbours 3 O at 1.35–1.41 Å
B ×4 at 0.7791 0.1252 0.3795; neighbours 3 O at 1.36–1.38 Å
O ×4 at 0.9994 0.1181 0.1038; neighbours 4 Bi at 2.15–2.75 Å
O ×4 at 0.8065 0.8280 0.1270; neighbours 1 B at 1.41 Å, 2 Bi at 2.10–2.52 Å
O ×4 at 0.8190 0.2461 0.2984; neighbours 1 B at 1.38 Å, 1 Li at 2.02 Å, 3 Bi at 2.36–2.86 Å
O ×4 at 0.8311 0.9362 0.4001; neighbours 1 B at 1.38 Å, 2 Bi at 2.14–2.83 Å
O ×4 at 0.6586 0.5806 0.1698; neighbours 1 B at 1.38 Å, 2 Li at 1.87–2.16 Å, 1 Bi at 2.30 Å
O ×4 at 0.6984 0.1944 0.4453; neighbours 1 B at 1.36 Å, 2 Li at 1.89–1.95 Å, 1 Bi at 2.61 Å
O ×4 at 0.5623 0.7553 0.4525; neighbours 1 B at 1.35 Å, 2 Li at 1.87–1.92 Å
Volume 163.0 Å³ per formula unit, formation energy −2532 kJ/mol

Li7BiB2O8
Space group C2/m (No. 12), 72 atoms in the conventional cell
Cell: a = 14.465 Å, b = 6.307 Å, c = 7.425 Å, β = 91.93 °
Li ×8 at 0.0681 0.2551 0.3708; neighbours 4 O at 1.84–2.22 Å
Li ×4 at 0.0746 0.0000 0.7243; neighbours 4 O at 1.85–2.13 Å
Li ×4 at 0.1444 0.5000 0.1524; neighbours 4 O at 1.83–2.15 Å
Li ×8 at 0.1801 0.2494 0.8784; neighbours 4 O at 1.84–2.11 Å
Li ×2 at 0.5000 0.5000 0.0000; neighbours 4 O at 1.93 Å
Li ×2 at 0.0000 0.5000 0.0000; neighbours 4 O at 1.85–1.95 Å
Bi ×4 at 0.2689 0.0000 0.4326; neighbours 4 O at 2.18 Å
B ×4 at 0.0704 0.5000 0.7355; neighbours 4 O at 1.41–1.58 Å
B ×4 at 0.1391 0.0000 0.1551; neighbours 4 O at 1.43–1.57 Å
O ×4 at 0.0269 0.5000 0.2596; neighbours 1 B at 1.41 Å, 4 Li at 1.84–1.95 Å
O ×4 at 0.0517 0.0000 0.2451; neighbours 1 B at 1.45 Å, 4 Li at 1.85–1.94 Å
O ×8 at 0.1109 0.3056 0.6289; neighbours 1 B at 1.58 Å, 3 Li at 2.02–2.13 Å, 1 Bi at 2.19 Å
O ×4 at 0.1177 0.5000 0.9104; neighbours 1 B at 1.45 Å, 4 Li at 1.83–1.85 Å
O ×4 at 0.1314 0.0000 0.9630; neighbours 1 B at 1.43 Å, 4 Li at 1.84–1.93 Å
O ×8 at 0.1977 0.1937 0.2272; neighbours 1 B at 1.57 Å, 3 Li at 1.99–2.22 Å, 1 Bi at 2.18 Å
Volume 169.2 Å³ per formula unit, formation energy −3840 kJ/mol

Li2BiBO4
Space group P2_1/c (No. 14), 32 atoms in the conventional cell
Cell: a = 7.082 Å, b = 4.802 Å, c = 11.130 Å, β = 92.30 °
Li ×4 at 0.4027 0.7751 0.7913; neighbours 4 O at 1.89–2.17 Å
Li ×4 at 0.3092 0.7225 0.5670; neighbours 4 O at 1.89–2.06 Å
Bi ×4 at 0.0092 0.7252 0.8668; neighbours 5 O at 2.07–2.70 Å
B ×4 at 0.3147 0.2357 0.9047; neighbours 3 O at 1.35–1.41 Å
O ×4 at 0.4641 0.1509 0.8422; neighbours 1 B at 1.35 Å, 3 Li at 1.89–1.94 Å
O ×4 at 0.2792 0.5215 0.9195; neighbours 1 B at 1.41 Å, 2 Li at 2.06–2.09 Å, 1 Bi at 2.21 Å
O ×4 at 0.1969 0.4504 0.4588; neighbours 1 B at 1.38 Å, 1 Li at 1.93 Å, 2 Bi at 2.27–2.70 Å
O ×4 at 0.1263 0.7858 0.7009; neighbours 2 Li at 2.04–2.17 Å, 2 Bi at 2.07–2.43 Å
Volume 94.6 Å³ per formula unit, formation energy −1596 kJ/mol

* * *

# Relaxed crystal structure (±0.03 eV per atom)

### LiBiB2O5
Space group C2/c (No. 15), 72 atoms in the conventional cell
Cell: a = 11.533 Å, b = 10.455 Å, c = 9.607 Å, β = 118.41 °
Li ×4; neighbours 4 O at 1.95–2.04 Å
Li ×4; neighbours 4 O at 1.95–2.03 Å
Bi ×8; neighbours 6 O at 2.13–2.91 Å
B ×8; neighbours 3 O at 1.35–1.41 Å
B ×8; neighbours 3 O at 1.35–1.39 Å
O ×8; neighbours 1 B at 1.36 Å, 1 Li at 1.95 Å, 2 Bi at 2.34–2.77 Å
O ×8; neighbours 1 B at 1.35 Å, 1 Li at 2.04 Å, 1 Bi at 2.23 Å
O ×8; neighbours 1 B at 1.35 Å, 2 Bi at 2.14–2.91 Å
O ×8; neighbours 1 B at 1.37 Å, 1 Li at 1.95 Å, 1 Bi at 2.13 Å
O ×8; neighbours 2 B at 1.39–1.41 Å, 1 Li at 2.03 Å
Volume 127.4 Å³ per formula unit, formation energy -19.58 eV per formula unit